# Crystal structures (computed, ±0.7 kcal/mol per atom)

SnC2N6F6
Space group P-1 (No. 2), 15 atoms in the conventional cell
Cell: a = 6.570 Å, b = 6.585 Å, c = 6.666 Å, α = 82.77 °, β = 86.49 °, γ = 60.24 °
Sn ×1 at 0.0000 0.0000 0.0000; neighbours 6 F at 1.96 Å
C ×2 at 0.3315 0.2981 0.2957; neighbours 2 N at 1.16–1.33 Å
N ×2 at 0.3326 0.3221 0.0949; neighbours 1 N at 1.10 Å, 1 C at 1.33 Å
N ×2 at 0.3336 0.3436 0.9285; neighbours 1 N at 1.10 Å
N ×2 at 0.6685 0.7215 0.5291; neighbours 1 C at 1.16 Å
F ×2 at 0.2418 0.9949 0.1625; neighbours 1 Sn at 1.96 Å
F ×2 at 0.9837 0.2776 0.8378; neighbours 1 Sn at 1.96 Å
F ×2 at 0.7444 0.2185 0.1633; neighbours 1 Sn at 1.96 Å
Volume 248.4 Å³ per formula unit, formation energy −191 kcal/mol

TiC2N6F6
Space group P1 (No. 1), 15 atoms in the conventional cell
Cell: a = 4.696 Å, b = 6.507 Å, c = 8.137 Å, α = 72.04 °, β = 77.60 °, γ = 80.25 °
Ti ×1 at 0.9033 0.7733 0.5190; neighbours 5 F at 1.76–1.87 Å
C ×1 at 0.2722 0.2704 0.2823; neighbours 2 N at 1.16–1.33 Å
C ×1 at 0.7195 0.7686 0.0583; neighbours 2 N at 1.16–1.36 Å
N ×1 at 0.3722 0.2816 0.4198; neighbours 1 N at 1.10 Å, 1 C at 1.33 Å
N ×1 at 0.4572 0.2892 0.5335; neighbours 1 N at 1.10 Å
N ×1 at 0.7990 0.0964 0.9115; neighbours 1 N at 1.23 Å, 1 F at 1.38 Å
N ×1 at 0.5803 0.6296 0.1411; neighbours 1 C at 1.16 Å
N ×1 at 0.9180 0.9116 0.9664; neighbours 1 N at 1.23 Å, 1 C at 1.36 Å
N ×1 at 0.1919 0.2542 0.1624; neighbours 1 C at 1.16 Å
F ×1 at 0.8984 0.5353 0.4433; neighbours 1 Ti at 1.84 Å
F ×1 at 0.9561 0.0289 0.5615; neighbours 1 Ti at 1.87 Å
F ×1 at 0.6916 0.6824 0.7287; neighbours 1 Ti at 1.76 Å
F ×1 at 0.7408 0.9518 0.3346; neighbours 1 Ti at 1.82 Å
F ×1 at 0.0211 0.2259 0.8238; neighbours 1 N at 1.38 Å
F ×1 at 0.2895 0.6988 0.5119; neighbours 1 Ti at 1.79 Å
Volume 229.6 Å³ per formula unit, formation energy −271 kcal/mol

V2C12N3F9
Space group P1 (No. 1), 52 atoms in the conventional cell
Cell: a = 7.746 Å, b = 8.275 Å, c = 14.640 Å, α = 77.58 °, β = 80.14 °, γ = 64.75 °
V ×1 at 0.0686 0.6929 0.6664; neighbours 6 F at 1.71–2.02 Å, 1 V at 2.84 Å
V ×1 at 0.9659 0.4964 0.1443; neighbours 6 F at 1.73–1.98 Å, 1 V at 2.81 Å
V ×1 at 0.0458 0.2752 0.3203; neighbours 6 F at 1.79–2.20 Å, 1 V at 2.81 Å
V ×1 at 0.8167 0.6385 0.8232; neighbours 6 F at 1.71–2.00 Å, 1 V at 2.84 Å
C ×1 at 0.7917 0.2711 0.6873; neighbours 3 C at 1.33–1.46 Å
C ×1 at 0.4184 0.5543 0.2367; neighbours 3 C at 1.32–1.44 Å
C ×1 at 0.3660 0.6290 0.3223; neighbours 4 C at 1.44–1.50 Å
C ×1 at 0.6905 0.2590 0.7701; neighbours 3 C at 1.33–1.49 Å
C ×1 at 0.8814 0.3371 0.5362; neighbours 1 F at 1.33 Å, 1 C at 1.34 Å, 1 N at 1.38 Å
C ×1 at 0.7278 0.3849 0.5993; neighbours 2 C at 1.34–1.45 Å
C ×1 at 0.9965 0.1708 0.6632; neighbours 1 N at 1.31 Å, 2 C at 1.45 Å
C ×1 at 0.4072 0.8051 0.9985; neighbours 1 N at 1.18 Å
C ×1 at 0.5065 0.3958 0.1936; neighbours 3 C at 1.31–1.42 Å
C ×1 at 0.4413 0.5747 0.1440; neighbours 2 C at 1.32–1.41 Å, 1 N at 1.33 Å
C ×1 at 0.3184 0.8116 0.3432; neighbours 1 N at 1.45 Å, 1 C at 1.48 Å
C ×1 at 0.4606 0.5948 0.4092; neighbours 1 N at 1.48 Å, 1 C at 1.49 Å
C ×1 at 0.2108 0.6551 0.4012; neighbours 1 N at 1.48 Å, 1 C at 1.50 Å
C ×1 at 0.4787 0.1520 0.8429; neighbours 3 C at 1.44–1.47 Å, 1 N at 1.52 Å
C ×1 at 0.4923 0.3276 0.8119; neighbours 3 C at 1.46–1.72 Å, 1 N at 1.47 Å
C ×1 at 0.6712 0.1277 0.8544; neighbours 3 C at 1.45–1.72 Å, 1 N at 1.50 Å
C ×1 at 0.3502 0.0604 0.7144; neighbours 2 C at 1.45–1.47 Å, 1 N at 1.70 Å
C ×1 at 0.6638 0.0510 0.2438; neighbours 3 C at 1.28–1.50 Å
C ×1 at 0.3516 0.0999 0.8074; neighbours 3 C at 1.44–1.47 Å, 1 N at 1.49 Å
C ×1 at 0.1889 0.0479 0.8249; neighbours 2 C at 1.46 Å, 1 N at 1.71 Å
C ×1 at 0.1460 0.1029 0.7267; neighbours 3 C at 1.45 Å, 1 N at 1.53 Å
C ×1 at 0.6226 0.8977 0.2956; neighbours 1 N at 1.34 Å, 2 C at 1.46–1.63 Å
C ×1 at 0.5889 0.2194 0.2110; neighbours 2 C at 1.28–1.31 Å
C ×1 at 0.8321 0.9042 0.2903; neighbours 1 N at 1.34 Å, 2 C at 1.50–1.63 Å
N ×1 at 0.4244 0.6887 0.0632; neighbours 2 C at 1.18–1.33 Å
N ×1 at 0.0481 0.2143 0.5750; neighbours 2 C at 1.31–1.38 Å
N ×1 at 0.5076 0.2496 0.9117; neighbours 3 C at 1.47–1.52 Å
N ×1 at 0.2948 0.7502 0.4430; neighbours 3 C at 1.45–1.48 Å
N ×1 at 0.7758 0.7753 0.3388; neighbours 2 C at 1.34 Å
N ×1 at 0.1861 0.2461 0.7592; neighbours 4 C at 1.49–1.71 Å
F ×1 at 0.2588 0.5094 0.6196; neighbours 1 V at 1.77 Å
F ×1 at 0.9565 0.8085 0.5670; neighbours 1 V at 1.71 Å
F ×1 at 0.2177 0.7925 0.6841; neighbours 1 V at 1.76 Å
F ×1 at 0.8131 0.7325 0.1326; neighbours 1 V at 1.79 Å
F ×1 at 0.1592 0.5211 0.0724; neighbours 1 V at 1.74 Å
F ×1 at 0.8346 0.4416 0.0808; neighbours 1 V at 1.73 Å
F ×1 at 0.8950 0.4019 0.4449; neighbours 1 C at 1.33 Å, 1 V at 2.20 Å
F ×1 at 0.2771 0.1913 0.3630; neighbours 1 V at 1.79 Å
F ×1 at 0.9495 0.1081 0.3671; neighbours 1 V at 1.80 Å
F ×1 at 0.8322 0.4176 0.8745; neighbours 1 V at 1.78 Å
F ×1 at 0.5749 0.7180 0.8024; neighbours 1 V at 1.76 Å
F ×1 at 0.8195 0.7148 0.9225; neighbours 1 V at 1.71 Å
F ×1 at 0.8914 0.5698 0.6977; neighbours 2 V at 1.96–1.98 Å
F ×1 at 0.8404 0.8562 0.7416; neighbours 2 V at 2.00–2.02 Å
F ×1 at 0.0954 0.5730 0.7980; neighbours 2 V at 1.97 Å
F ×1 at 0.0826 0.5018 0.2515; neighbours 2 V at 1.96–2.04 Å
F ×1 at 0.1182 0.2363 0.1880; neighbours 2 V at 1.98 Å
F ×1 at 0.8078 0.4443 0.2581; neighbours 2 V at 1.98–2.00 Å
Volume 412.8 Å³ per formula unit, formation energy −116 kcal/mol

NaCSO3F3
Space group P1 (No. 1), 72 atoms in the conventional cell
Cell: a = 9.713 Å, b = 11.246 Å, c = 11.287 Å, α = 101.94 °, β = 105.01 °, γ = 110.63 °
Na: neighbours 5 to 7 O at 2.28–2.87 Å
C: neighbours 3 F at 1.32 Å, 1 S at 1.83 Å
S: neighbours 3 O at 1.43–1.46 Å, 1 C at 1.83 Å
O: neighbours 1 S at 1.43–1.46 Å, 1 to 3 Na at 2.28–2.87 Å
F: neighbours 1 C at 1.32 Å
Volume 131.5 Å³ per formula unit, formation energy −366 kcal/mol

Na2Sn2C3O6F3
Space group P-1 (No. 2), 32 atoms in the conventional cell
Cell: a = 5.986 Å, b = 8.719 Å, c = 9.056 Å, α = 69.14 °, β = 81.24 °, γ = 82.65 °
Na ×2 at 0.7087 0.0430 0.5775; neighbours 4 F at 2.19–2.38 Å, 1 O at 2.39 Å
Na ×2 at 0.8610 0.7393 0.3720; neighbours 3 F at 2.25–2.74 Å, 4 O at 2.37–2.64 Å
Sn ×2 at 0.8335 0.5699 0.8183; neighbours 1 F at 2.05 Å, 3 O at 2.20–2.40 Å
Sn ×2 at 0.8321 0.1419 0.1293; neighbours 2 F at 2.04–2.10 Å, 3 O at 2.20–2.93 Å
C ×2 at 0.4124 0.6066 0.3354; neighbours 2 O at 1.23–1.28 Å, 1 C at 1.55 Å
C ×2 at 0.3944 0.4998 0.7258; neighbours 2 O at 1.25 Å, 1 C at 1.55 Å
C ×2 at 0.4157 0.0775 0.9829; neighbours 2 O at 1.24–1.27 Å, 1 C at 1.55 Å
O ×2 at 0.7885 0.4184 0.6779; neighbours 1 C at 1.28 Å, 1 Sn at 2.20 Å, 1 Na at 2.43 Å
O ×2 at 0.4537 0.5972 0.7842; neighbours 1 C at 1.26 Å, 2 Sn at 2.31–2.93 Å
O ×2 at 0.7532 0.9222 0.0864; neighbours 1 C at 1.27 Å, 1 Sn at 2.20 Å, 1 Na at 2.64 Å
O ×2 at 0.4568 0.1908 0.0246; neighbours 1 C at 1.24 Å, 1 Sn at 2.50 Å
O ×2 at 0.8027 0.5199 0.2887; neighbours 1 C at 1.25 Å, 1 Na at 2.37 Å, 1 Sn at 2.40 Å
O ×2 at 0.4617 0.7045 0.3928; neighbours 1 C at 1.23 Å, 2 Na at 2.39–2.42 Å
F ×2 at 0.1319 0.2307 0.3880; neighbours 1 Sn at 2.05 Å, 2 Na at 2.29–2.38 Å
F ×2 at 0.9336 0.0414 0.7472; neighbours 1 Sn at 2.10 Å, 2 Na at 2.19–2.25 Å
F ×2 at 0.3611 0.9579 0.6583; neighbours 1 Sn at 2.04 Å, 3 Na at 2.23–2.74 Å
Volume 217.5 Å³ per formula unit, formation energy −676 kcal/mol

Na3YC2O6F2
Space group P2_1/c (No. 14), 56 atoms in the conventional cell
Cell: a = 6.971 Å, b = 14.732 Å, c = 7.761 Å, β = 122.34 °
Na ×2 at 0.0000 0.5000 0.5000; neighbours 2 F at 2.24 Å, 4 O at 2.37–2.40 Å
Na ×4 at 0.7557 0.0084 0.2411; neighbours 5 O at 2.31–2.99 Å, 2 F at 2.31–2.37 Å
Na ×2 at 0.5000 0.5000 0.0000; neighbours 6 O at 2.35–3.03 Å, 2 F at 2.45 Å
Na ×4 at 0.1290 0.1824 0.3796; neighbours 2 F at 2.24–2.28 Å, 4 O at 2.26–2.57 Å
Y ×4 at 0.6238 0.2146 0.8742; neighbours 2 F at 2.14–2.17 Å, 6 O at 2.36–2.52 Å
C ×4 at 0.1432 0.8688 0.3892; neighbours 3 O at 1.26–1.30 Å
C ×4 at 0.3884 0.1350 0.1351; neighbours 3 O at 1.25–1.31 Å
O ×4 at 0.3585 0.0553 0.0712; neighbours 1 C at 1.25 Å, 4 Na at 2.31–3.03 Å
O ×4 at 0.4318 0.2981 0.5496; neighbours 1 C at 1.31 Å, 2 Y at 2.37–2.46 Å, 1 Na at 2.47 Å
O ×4 at 0.8606 0.1553 0.4528; neighbours 1 C at 1.29 Å, 2 Na at 2.26–2.58 Å, 1 Y at 2.39 Å
O ×4 at 0.8187 0.1963 0.7022; neighbours 1 C at 1.30 Å, 2 Y at 2.38–2.52 Å, 1 Na at 2.57 Å
O ×4 at 0.1208 0.9506 0.3338; neighbours 1 C at 1.26 Å, 4 Na at 2.35–2.99 Å
O ×4 at 0.3888 0.1570 0.2963; neighbours 1 C at 1.29 Å, 2 Na at 2.26–2.67 Å, 1 Y at 2.36 Å
F ×4 at 0.3940 0.1100 0.6722; neighbours 1 Y at 2.17 Å, 3 Na at 2.28–2.45 Å
F ×4 at 0.8644 0.1177 0.0858; neighbours 1 Y at 2.14 Å, 3 Na at 2.24–2.37 Å
Volume 168.4 Å³ per formula unit, formation energy −829 kcal/mol